Relaxed crystal structure (computed, ±0.05 eV per atom)

### NaAu4Ga2
Space group P2_1/c (No. 14), 28 atoms in the conventional cell
Cell: a = 8.210 Å, b = 7.276 Å, c = 9.194 Å, β = 115.80 °
Na ×4 at 0.7110 0.0463 0.6751
Ga ×4 at 0.0152 0.1730 0.4141
Ga ×4 at 0.4988 0.8693 0.1136
Au ×4 at 0.6735 0.1027 0.3442
Au ×4 at 0.3541 0.2181 0.0770
Au ×4 at 0.8667 0.3988 0.5412
Au ×4 at 0.8729 0.8467 0.2663
Volume 123.6 Å³ per formula unit, formation energy -1.70 eV per formula unit